## Relaxed crystal structures (calculated, ±0.05 eV/atom)

LuCuSb2
Space group P4/nmm (No. 129), 8 atoms in the conventional cell
Cell: a = 4.200 Å, c = 9.712 Å
Lu ×2; neighbours 8 Sb at 3.09–3.18 Å, 4 Cu at 3.24 Å, 4 Lu at 4.20 Å
Cu ×2; neighbours 4 Sb at 2.65 Å, 4 Cu at 2.97 Å, 4 Lu at 3.24 Å
Sb ×2; neighbours 4 Sb at 2.97 Å, 4 Lu at 3.18 Å
Sb ×2; neighbours 4 Cu at 2.65 Å, 4 Lu at 3.09 Å
Volume 85.6 Å³ per formula unit, formation energy -0.664 eV/atom

CeAgPb
Space group P6_3mc (No. 186), 6 atoms in the conventional cell
Cell: a = 4.820 Å, c = 7.689 Å
Ce ×2; neighbours 6 Ag at 3.18–3.61 Å, 6 Pb at 3.25–3.52 Å, 8 Ce at 3.84–4.82 Å
Ag ×2; neighbours 4 Pb at 2.85–3.23 Å, 6 Ce at 3.18–3.61 Å
Pb ×2; neighbours 4 Ag at 2.85–3.23 Å, 6 Ce at 3.25–3.52 Å
Volume 77.3 Å³ per formula unit, formation energy -0.615 eV/atom

## Relaxed crystal structures (±5 kJ/mol per atom)

Nd3HoZr4O14
Space group R-3m (No. 166), 66 atoms in the conventional cell
Cell: a = 7.482 Å, c = 18.324 Å
Nd ×9; neighbours 8 O at 2.31–2.56 Å
Ho ×3; neighbours 8 O at 2.22–2.53 Å
Zr ×3; neighbours 6 O at 2.08 Å
Zr ×9; neighbours 6 O at 2.08 Å
O ×6; neighbours 1 Ho at 2.22 Å, 3 Nd at 2.31 Å
O ×18; neighbours 2 Zr at 2.08 Å, 1 Ho at 2.53 Å, 1 Nd at 2.56 Å
O ×18; neighbours 2 Zr at 2.08 Å, 2 Nd at 2.55 Å
Volume 296.1 Å³ per formula unit, formation energy -8139 kJ/mol

---

CuSmSeO
Space group P4/nmm (No. 129), 8 atoms in the conventional cell
Cell: a = 3.920 Å, c = 8.641 Å
Sm ×2; neighbours 4 O at 2.28 Å, 5 Se at 3.20–3.94 Å
Cu ×2; neighbours 4 Se at 2.50 Å
Se ×2; neighbours 4 Cu at 2.50 Å, 5 Sm at 3.20–3.94 Å
O ×2; neighbours 4 Sm at 2.28 Å
Volume 66.4 Å³ per formula unit, formation energy -866 kJ/mol

---

LiPrMn4O12
Space group P4/mmm (No. 123), 18 atoms in the conventional cell
Cell: a = 5.191 Å, c = 7.416 Å
Li ×1
Pr ×1; neighbours 12 O at 2.47–2.60 Å
Mn ×4; neighbours 6 O at 1.77–1.94 Å
O ×8; neighbours 2 Mn at 1.85 Å, 1 Pr at 2.47 Å
O ×2; neighbours 2 Mn at 1.94 Å, 2 Pr at 2.60 Å
O ×2; neighbours 2 Mn at 1.77 Å
Volume 199.8 Å³ per formula unit, formation energy -2733 kJ/mol

---

Co9Se8
Space group Fm-3m (No. 225), 68 atoms in the conventional cell
Cell: a = 10.326 Å
Co ×4; neighbours 6 Se at 2.43 Å
Co ×32; neighbours 4 Se at 2.27–2.32 Å, 3 Co at 2.55 Å
Se ×8; neighbours 4 Co at 2.27 Å
Se ×24; neighbours 5 Co at 2.32–2.43 Å
Volume 275.3 Å³ per formula unit, formation energy -554 kJ/mol

---

ZnGa2S4
Space group Pnma (No. 62), 28 atoms in the conventional cell
Cell: a = 12.229 Å, b = 7.267 Å, c = 5.914 Å
Zn ×4; neighbours 6 S at 2.45–2.71 Å
Ga ×4; neighbours 4 S at 2.24–2.29 Å
Ga ×4; neighbours 6 S at 2.44–2.49 Å
S ×4; neighbours 3 Ga at 2.24–2.45 Å, 1 Zn at 2.50 Å
S ×4; neighbours 3 Ga at 2.29–2.49 Å, 1 Zn at 2.45 Å
S ×8; neighbours 2 Ga at 2.27–2.44 Å, 2 Zn at 2.46–2.71 Å
Volume 131.4 Å³ per formula unit, formation energy -554 kJ/mol

---

Na3VO4
Space group I-42m (No. 121), 16 atoms in the conventional cell
Cell: a = 4.997 Å, c = 9.426 Å
Na ×2; neighbours 4 O at 2.34 Å
Na ×4; neighbours 4 O at 2.27 Å
V ×2; neighbours 4 O at 1.72 Å
O ×8; neighbours 1 V at 1.72 Å, 3 Na at 2.27–2.34 Å
Volume 117.7 Å³ per formula unit, formation energy -1762 kJ/mol

---

Ba2MgMnO4
Space group P4/mmm (No. 123), 8 atoms in the conventional cell
Cell: a = 3.924 Å, c = 8.937 Å
Ba ×2; neighbours 8 O at 2.73–2.86 Å
Mg ×1; neighbours 2 O at 1.88 Å
Mn ×1; neighbours 6 O at 1.96–2.59 Å
O ×2; neighbours 2 Mn at 1.96 Å, 4 Ba at 2.73 Å
O ×2; neighbours 1 Mg at 1.88 Å, 1 Mn at 2.59 Å, 4 Ba at 2.86 Å
Volume 137.6 Å³ per formula unit, formation energy -1880 kJ/mol

---

La2H5P3O10
Space group C2/c (No. 15), 160 atoms in the conventional cell
Cell: a = 20.726 Å, b = 6.669 Å, c = 14.074 Å, β = 101.44 °
La ×8; neighbours 8 O at 2.43–2.77 Å
La ×8; neighbours 9 O at 2.47–2.65 Å
P ×8; neighbours 1 H at 1.40 Å, 3 O at 1.51–1.53 Å
P ×8; neighbours 1 H at 1.38 Å, 3 O at 1.52–1.55 Å
P ×8; neighbours 1 H at 1.39 Å, 3 O at 1.50–1.54 Å
H ×8; neighbours 1 P at 1.40 Å
H ×8; neighbours 1 P at 1.38 Å
H ×8; neighbours 1 P at 1.39 Å
H ×8; neighbours 1 O at 0.96 Å
H ×8; neighbours 1 O at 0.98 Å
O ×8; neighbours 1 P at 1.53 Å, 2 La at 2.46–2.65 Å
O ×8; neighbours 1 P at 1.53 Å, 2 La at 2.53–2.62 Å
O ×8; neighbours 1 P at 1.51 Å, 1 La at 2.54 Å
O ×8; neighbours 1 P at 1.55 Å, 2 La at 2.56 Å
O ×8; neighbours 1 P at 1.53 Å, 2 La at 2.52–2.60 Å
O ×8; neighbours 1 P at 1.53 Å, 2 La at 2.47–2.51 Å
O ×8; neighbours 1 P at 1.50 Å, 1 La at 2.43 Å
O ×8; neighbours 1 P at 1.54 Å, 2 La at 2.44–2.55 Å
O ×8; neighbours 1 P at 1.52 Å, 2 La at 2.51–2.77 Å
O ×8; neighbours 2 H at 0.96–0.98 Å, 1 La at 2.56 Å
Volume 238.3 Å³ per formula unit, formation energy -4550 kJ/mol